# Relaxed crystal structures (calculated, from a machine-learned potential, ±0.03 eV/atom)

### RbBiSiS4
Space group P2_1/c (No. 14), 28 atoms in the conventional cell
Cell: a = 6.453 Å, b = 6.772 Å, c = 17.720 Å, β = 108.62 °
Rb ×4 at 0.7907 0.7527 0.5362; neighbours 8 S at 3.30–3.53 Å
Si ×4 at 0.3008 0.7737 0.3440; neighbours 4 S at 2.09–2.15 Å
Bi ×4 at 0.2654 0.3187 0.7202; neighbours 7 S at 2.65–3.31 Å
S ×4 at 0.5056 0.0136 0.1412; neighbours 1 Si at 2.13 Å, 2 Bi at 2.65–3.31 Å, 2 Rb at 3.50 Å
S ×4 at 0.1071 0.6833 0.7217; neighbours 1 Si at 2.15 Å, 2 Bi at 2.68–3.04 Å, 1 Rb at 3.30 Å
S ×4 at 0.0920 0.7458 0.4139; neighbours 1 Si at 2.11 Å, 1 Bi at 2.77 Å, 3 Rb at 3.34–3.53 Å
S ×4 at 0.5189 0.0122 0.3696; neighbours 1 Si at 2.09 Å, 2 Bi at 2.87–3.30 Å, 2 Rb at 3.38–3.40 Å
Volume 183.4 Å³ per formula unit, formation energy -0.882 eV/atom

---

### Na2Mn2S3
Space group C2/c (No. 15), 56 atoms in the conventional cell
Cell: a = 14.872 Å, b = 13.210 Å, c = 6.885 Å, β = 117.00 °
Na ×8 at 0.0972 0.0853 0.1272; neighbours 5 S at 2.73–3.47 Å
Na ×4 at 0.5000 0.7808 0.2500; neighbours 6 S at 2.90–2.95 Å
Na ×4 at 0.5000 0.0716 0.2500; neighbours 6 S at 2.90–2.96 Å
Mn ×8 at 0.6833 0.7624 0.7587; neighbours 4 S at 2.40–2.46 Å
Mn ×8 at 0.7095 0.0755 0.7975; neighbours 4 S at 2.40–2.47 Å
S ×8 at 0.3865 0.6137 0.9563; neighbours 2 Mn at 2.40 Å, 4 Na at 2.73–2.95 Å
S ×8 at 0.6358 0.2195 0.5528; neighbours 3 Mn at 2.44–2.46 Å, 3 Na at 2.74–2.90 Å
S ×8 at 0.6425 0.0755 0.0644; neighbours 3 Mn at 2.45–2.47 Å, 4 Na at 2.93–3.47 Å
Volume 150.7 Å³ per formula unit, formation energy -1.242 eV/atom